Crystal structures (calculated, ±0.7 kcal/mol per atom)

MnO2
Space group P6_3mc (No. 186), 24 atoms in the conventional cell
Cell: a = 5.636 Å, c = 8.640 Å
Mn ×6 at 0.1673 0.8327 0.2105; neighbours 6 O at 1.88–1.91 Å, 2 Mn at 2.81 Å
Mn ×2 at 0.3333 0.6667 0.4851; neighbours 6 O at 1.90 Å
O ×6 at 0.1666 0.8334 0.5994; neighbours 3 Mn at 1.89 Å
O ×6 at 0.0393 0.5197 0.3410; neighbours 3 Mn at 1.90 Å
O ×2 at 0.3333 0.6667 0.0987; neighbours 3 Mn at 1.89 Å
O ×2 at 0.0000 0.0000 0.3194; neighbours 3 Mn at 1.88 Å
Volume 29.7 Å³ per formula unit, formation energy -124 kcal/mol

Mn15O32
Space group C2 (No. 5), 94 atoms in the conventional cell
Cell: a = 9.788 Å, b = 5.670 Å, c = 18.714 Å, β = 100.41 °
Mn ×4 at 0.0032 0.1247 0.7514; neighbours 6 O at 1.89–1.91 Å, 1 Mn at 2.82 Å
Mn ×4 at 0.2500 0.1243 0.5000; neighbours 6 O at 1.90 Å
Mn ×4 at 0.2479 0.8747 0.2484; neighbours 6 O at 1.87–1.92 Å, 1 Mn at 2.82 Å
Mn ×4 at 0.5025 0.1238 0.7516; neighbours 6 O at 1.90 Å
Mn ×4 at 0.3764 0.3746 0.6260; neighbours 6 O at 1.89–1.91 Å
Mn ×4 at 0.8768 0.3745 0.1193; neighbours 6 O at 1.75–1.99 Å, 2 Mn at 2.73–2.77 Å
Mn ×4 at 0.7459 0.6514 0.0050; neighbours 6 O at 1.69–2.06 Å, 2 Mn at 2.73–2.77 Å
Mn ×2 at 0.0000 0.8741 0.5000; neighbours 6 O at 1.90 Å
O ×4 at 0.2955 0.8744 0.4407; neighbours 3 Mn at 1.90 Å
O ×4 at 0.9285 0.0975 0.5595; neighbours 3 Mn at 1.90 Å
O ×4 at 0.1752 0.0980 0.3086; neighbours 3 Mn at 1.89–1.92 Å
O ×4 at 0.3243 0.1515 0.6916; neighbours 3 Mn at 1.90–1.91 Å
O ×4 at 0.4553 0.8735 0.8108; neighbours 3 Mn at 1.91 Å
O ×4 at 0.1991 0.8833 0.0572; neighbours 3 Mn at 1.90 Å
O ×4 at 0.5934 0.6261 0.9311; neighbours 2 Mn at 1.75–1.85 Å
O ×4 at 0.8149 0.8742 0.4471; neighbours 3 Mn at 1.90 Å
O ×4 at 0.4380 0.3744 0.8042; neighbours 3 Mn at 1.90 Å
O ×4 at 0.1814 0.1535 0.8095; neighbours 3 Mn at 1.87–1.99 Å
O ×4 at 0.5671 0.8750 0.6983; neighbours 3 Mn at 1.90 Å
O ×4 at 0.4284 0.1510 0.5595; neighbours 3 Mn at 1.90 Å
O ×4 at 0.8195 0.5943 0.1891; neighbours 3 Mn at 1.89–1.96 Å
O ×4 at 0.8145 0.3743 0.9495; neighbours 2 Mn at 1.69–2.06 Å
O ×4 at 0.0819 0.6034 0.9357; neighbours 2 Mn at 1.75–1.86 Å
O ×4 at 0.0483 0.8737 0.6920; neighbours 3 Mn at 1.90 Å
Volume 510.8 Å³ per formula unit, formation energy -1727 kcal/mol

MnO2
Space group P4_2/mnm (No. 136), 6 atoms in the conventional cell
Cell: a = 4.389 Å, c = 2.863 Å
Mn ×2 at 0.0000 0.0000 0.0000; neighbours 6 O at 1.87–1.90 Å
O ×4 at 0.3053 0.3053 0.0000; neighbours 3 Mn at 1.87–1.90 Å
Volume 27.6 Å³ per formula unit, formation energy -127 kcal/mol
Same arrangement of atoms: HoBr2, EuBr2, RhO2, VF2

MnO2
Space group R-3m (No. 166), 9 atoms in the conventional cell
Cell: a = 2.856 Å, c = 13.279 Å
Mn ×3 at 0.6667 0.3333 0.3333; neighbours 6 O at 1.90 Å
O ×6 at 0.6667 0.3333 0.0715; neighbours 3 Mn at 1.90 Å
Volume 31.3 Å³ per formula unit, formation energy -123 kcal/mol
Same arrangement of atoms: CdCl2, GeI2, CdBr2, FeCl2

---

Crystal structure (±0.03 eV per atom)

Mn2O3
Space group C2/c (No. 15), 20 atoms in the conventional cell
Cell: a = 8.303 Å, b = 5.364 Å, c = 5.343 Å, β = 121.20 °
Mn ×8 at 0.9047 0.2533 0.9522
O ×4 at 0.5000 0.4154 0.2500
O ×8 at 0.3475 0.1211 0.7455
Volume 50.9 Å³ per formula unit, formation energy -10.02 eV per formula unit